Relaxed crystal structure (calculated, from a machine-learned potential, ±0.03 eV/atom)

### Ca2Bi10O17
Space group P1 (No. 1), 29 atoms in the conventional cell
Cell: a = 7.363 Å, b = 7.492 Å, c = 9.887 Å, α = 85.95 °, β = 73.81 °, γ = 72.74 °
Ca ×1 at 0.5963 0.9157 0.9525
Ca ×1 at 0.9874 0.5276 0.9761
Bi ×1 at 0.6726 0.3412 0.2959
Bi ×1 at 0.0883 0.9936 0.9871
Bi ×1 at 0.1782 0.8373 0.3248
Bi ×1 at 0.7918 0.6124 0.6524
Bi ×1 at 0.3511 0.1915 0.6738
Bi ×1 at 0.7010 0.8665 0.3015
Bi ×1 at 0.1780 0.3681 0.3231
Bi ×1 at 0.8610 0.1135 0.6580
Bi ×1 at 0.5271 0.4272 0.9549
Bi ×1 at 0.2974 0.6818 0.6705
O ×1 at 0.5289 0.4444 0.7185
O ×1 at 0.7535 0.3725 0.0864
O ×1 at 0.1432 0.0406 0.6821
O ×1 at 0.2923 0.8639 0.1111
O ×1 at 0.7012 0.6104 0.8751
O ×1 at 0.5397 0.8130 0.6268
O ×1 at 0.3381 0.1018 0.8765
O ×1 at 0.8126 0.8191 0.0895
O ×1 at 0.8763 0.8399 0.7103
O ×1 at 0.1264 0.4357 0.7368
O ×1 at 0.1612 0.3632 0.1276
O ×1 at 0.4980 0.1682 0.2867
O ×1 at 0.7365 0.1645 0.8710
O ×1 at 0.8812 0.0403 0.3002
O ×1 at 0.9795 0.6771 0.3525
O ×1 at 0.2043 0.7261 0.8870
O ×1 at 0.3666 0.5428 0.3084
Volume 500.1 Å³ per formula unit, formation energy -1.455 eV/atom